# Crystal structures (calculated, ±5 kJ/mol per atom)

### MgZrHg2
Space group P4/mmm (No. 123), 4 atoms in the conventional cell
Cell: a = 4.732 Å, c = 3.646 Å
Mg ×1 at 0.0000 0.0000 0.5000; neighbours 8 Hg at 2.99 Å, 4 Zr at 3.35 Å
Zr ×1 at 0.5000 0.5000 0.5000; neighbours 8 Hg at 2.99 Å, 4 Mg at 3.35 Å, 2 Zr at 3.65 Å
Hg ×2 at 0.0000 0.5000 0.0000; neighbours 4 Zr at 2.99 Å, 4 Mg at 2.99 Å
Volume 81.6 Å³ per formula unit, formation energy -130 kJ/mol

### Ca8Mn7CrO21
Space group P1 (No. 1), 148 atoms in the conventional cell
Cell: a = 10.741 Å, b = 10.775 Å, c = 15.045 Å, α = 89.94 °, β = 89.57 °, γ = 88.99 °
Ca: neighbours 7 to 11 O at 2.23–3.12 Å
Mn: neighbours 4 to 6 O at 1.81–2.32 Å
Cr: neighbours 4 to 6 O at 1.71–2.13 Å
O: neighbours 0 to 2 Mn at 1.81–2.32 Å, 2 to 4 Ca at 2.23–3.12 Å, 0 to 2 Cr at 1.71–2.13 Å
Volume 435.2 Å³ per formula unit, formation energy -9141 kJ/mol

### CoSi4O10
Space group P4/ncc (No. 130), 60 atoms in the conventional cell, origin choice 2
Cell: a = 7.185 Å, c = 15.093 Å
Co ×4 at 0.2500 0.2500 0.5838; neighbours 4 O at 1.76 Å
Si ×16 at 0.9255 0.5029 0.6469; neighbours 4 O at 1.61–1.62 Å
O ×16 at 0.0237 0.3426 0.5875; neighbours 1 Si at 1.62 Å, 1 Co at 1.76 Å
O ×16 at 0.9956 0.2931 0.3751; neighbours 2 Si at 1.61 Å
O ×8 at 0.4584 0.9584 0.2500; neighbours 2 Si at 1.61 Å
Volume 194.8 Å³ per formula unit, formation energy -3673 kJ/mol
Same arrangement of atoms: MoSi4O10, NiSi4O10, WSi4O10, VSi4O10